Relaxed crystal structures (computed, from a machine-learned potential, ±0.05 eV/atom)

### Li5V3P8O29
Space group P1 (No. 1), 90 atoms in the conventional cell
Cell: a = 9.551 Å, b = 9.570 Å, c = 13.830 Å, α = 87.36 °, β = 87.71 °, γ = 60.39 °
Li: neighbours 4 to 5 O at 1.81–2.48 Å
V: neighbours 6 O at 1.76–2.04 Å
P: neighbours 4 O at 1.46–1.62 Å
O: neighbours 1 to 2 P at 1.46–1.62 Å, 0 to 2 Li at 1.81–2.48 Å, 0 to 1 V at 1.76–2.04 Å
Volume 548.8 Å³ per formula unit, formation energy -2.476 eV/atom

---

### CeCu5Au
Space group Pnma (No. 62), 28 atoms in the conventional cell
Cell: a = 8.173 Å, b = 5.017 Å, c = 10.306 Å
Ce ×4 at 0.7599 0.7500 0.0643; neighbours 15 Cu at 2.91–3.30 Å, 4 Au at 3.21–3.37 Å, 4 Ce at 4.84–5.02 Å
Cu ×8 at 0.0657 0.4982 0.6880; neighbours 7 Cu at 2.45–2.53 Å, 2 Au at 2.75 Å, 3 Ce at 3.18–3.30 Å
Cu ×4 at 0.4448 0.2500 0.3956; neighbours 5 Cu at 2.48–3.03 Å, 3 Au at 2.61–3.00 Å, 3 Ce at 2.96–2.97 Å
Cu ×4 at 0.1850 0.2500 0.2516; neighbours 7 Cu at 2.48–2.59 Å, 2 Au at 2.79 Å, 3 Ce at 3.20–3.29 Å
Cu ×4 at 0.0912 0.2500 0.4839; neighbours 8 Cu at 2.45–3.03 Å, 1 Au at 2.71 Å, 3 Ce at 2.91–2.99 Å
Au ×4 at 0.6407 0.7500 0.3608; neighbours 10 Cu at 2.61–3.00 Å, 4 Ce at 3.21–3.37 Å
Volume 105.6 Å³ per formula unit, formation energy -0.264 eV/atom

---

### MgSn3O7
Space group P2_1/c (No. 14), 44 atoms in the conventional cell
Cell: a = 10.408 Å, b = 5.137 Å, c = 10.078 Å, β = 95.22 °
Mg ×4 at 0.2668 0.6552 0.6187; neighbours 6 O at 1.97–2.29 Å
Sn ×4 at 0.4622 0.3700 0.1271; neighbours 7 O at 1.98–2.72 Å
Sn ×4 at 0.0059 0.6254 0.8545; neighbours 6 O at 2.03–2.33 Å
Sn ×4 at 0.2640 0.3154 0.3408; neighbours 5 O at 1.91–2.08 Å
O ×4 at 0.5971 0.9100 0.7412; neighbours 3 Sn at 2.07–2.09 Å, 1 Mg at 2.29 Å
O ×4 at 0.1390 0.0702 0.2443; neighbours 3 Sn at 2.00–2.33 Å, 1 Mg at 2.24 Å
O ×4 at 0.6539 0.4168 0.7563; neighbours 3 Sn at 1.93–2.72 Å, 1 Mg at 1.97 Å
O ×4 at 0.0951 0.5346 0.3166; neighbours 3 Sn at 2.03–2.10 Å
O ×4 at 0.2946 0.1908 0.0304; neighbours 2 Sn at 1.91–2.13 Å, 1 Mg at 2.02 Å
O ×4 at 0.8976 0.1269 0.4591; neighbours 2 Sn at 2.05–2.07 Å, 1 Mg at 2.13 Å
O ×4 at 0.4154 0.8043 0.5085; neighbours 2 Sn at 1.98–2.09 Å, 1 Mg at 2.13 Å
Volume 134.1 Å³ per formula unit, formation energy -1.992 eV/atom

---

### InSb3F18
Space group P-3c1 (No. 165), 44 atoms in the conventional cell
Cell: a = 8.603 Å, c = 9.442 Å
In ×2 at 0.0000 0.0000 0.0000; neighbours 6 F at 2.07 Å
Sb ×6 at 0.6464 0.0000 0.7500; neighbours 6 F at 1.84–2.00 Å
F ×12 at 0.4572 0.8967 0.8743; neighbours 1 Sb at 1.84 Å
F ×12 at 0.7789 0.9107 0.8686; neighbours 1 Sb at 2.00 Å, 1 In at 2.07 Å
F ×12 at 0.7805 0.2062 0.8550; neighbours 1 Sb at 1.85 Å
Volume 302.6 Å³ per formula unit, formation energy -2.429 eV/atom


Relaxed crystal structures (±1.2 kcal/mol per atom)

### AuBr2
Space group P2_1/m (No. 11), 6 atoms in the conventional cell
Cell: a = 4.711 Å, b = 5.223 Å, c = 6.887 Å, β = 90.86 °
Au ×2 at 0.4896 0.2500 0.2086; neighbours 5 Br at 2.48–2.98 Å
Br ×2 at 0.9927 0.2500 0.3217; neighbours 2 Au at 2.48 Å
Br ×2 at 0.5093 0.2500 0.7761; neighbours 3 Au at 2.61–2.98 Å
Volume 84.7 Å³ per formula unit, formation energy 7 kcal/mol

### YAgTe2
Space group P-42_1m (No. 113), 8 atoms in the conventional cell
Cell: a = 7.065 Å, c = 4.601 Å
Y ×2 at 0.0000 0.5000 0.8031; neighbours 6 Te at 3.00–3.11 Å, 4 Ag at 3.65 Å, 2 Y at 4.60 Å
Ag ×2 at 0.5000 0.5000 0.0000; neighbours 4 Te at 2.87 Å, 4 Y at 3.65 Å
Te ×4 at 0.2027 0.2973 0.2907; neighbours 2 Ag at 2.87 Å, 3 Y at 3.00–3.11 Å
Volume 114.8 Å³ per formula unit, formation energy -102 kcal/mol
Same arrangement of atoms: DyAgTe2, ErAgTe2, HoAgTe2

### Tm2Fe17C3
Space group P6_3/mmc (No. 194), 44 atoms in the conventional cell
Cell: a = 8.599 Å, c = 8.339 Å
Tm ×2 at 0.3333 0.6667 0.7500; neighbours 3 C at 2.50 Å, 20 Fe at 2.98–3.24 Å
Tm ×2 at 0.0000 0.0000 0.7500; neighbours 3 C at 2.46 Å, 18 Fe at 3.07–3.37 Å, 2 Tm at 4.17 Å
Fe ×12 at 0.3806 0.0521 0.7500; neighbours 1 C at 1.86 Å, 10 Fe at 2.38–2.71 Å, 2 Tm at 3.07–3.13 Å
Fe ×4 at 0.3333 0.6667 0.1071; neighbours 13 Fe at 2.38–2.71 Å, 1 Tm at 2.98 Å
Fe ×12 at 0.1683 0.3367 0.5198; neighbours 1 C at 1.92 Å, 9 Fe at 2.48–2.68 Å, 3 Tm at 3.12–3.37 Å
Fe ×6 at 0.5000 0.0000 0.5000; neighbours 10 Fe at 2.46–2.64 Å, 2 Tm at 3.24 Å
C ×6 at 0.1652 0.3304 0.7500; neighbours 4 Fe at 1.86–1.92 Å, 2 Tm at 2.46–2.50 Å
Volume 267.0 Å³ per formula unit, formation energy -30 kcal/mol
Same arrangement of atoms: Er2Fe17C3, Dy2Mn17C3, Y2Fe17C3, Ho2Fe17C3